Relaxed crystal structures (computed, ±0.7 kcal/mol per atom)

Na7CaSi3Ge3P3O24
Space group P1 (No. 1), 123 atoms in the conventional cell
Cell: a = 8.691 Å, b = 8.710 Å, c = 21.269 Å, α = 90.13 °, β = 90.20 °, γ = 119.88 °
Na: neighbours 6 to 9 O at 2.19–3.05 Å
Ca: neighbours 6 O at 2.14–2.39 Å
Si: neighbours 4 O at 1.57–1.70 Å
Ge: neighbours 5 to 6 O at 1.76–2.17 Å
P: neighbours 4 O at 1.48–1.58 Å
O: neighbours 0 to 1 P at 1.48–1.58 Å, 0 to 1 Ca at 2.14–2.39 Å, 0 to 4 Na at 2.19–3.05 Å, 0 to 1 Ge at 1.76–2.17 Å, 0 to 1 Si at 1.57–1.70 Å
Volume 465.3 Å³ per formula unit, formation energy -2387 kcal/mol

Re3Se2Cl5
Space group P1 (No. 1), 40 atoms in the conventional cell
Cell: a = 8.902 Å, b = 8.944 Å, c = 12.346 Å, α = 85.02 °, β = 84.30 °, γ = 82.84 °
Re ×1; neighbours 4 Cl at 2.30–2.51 Å, 1 Se at 2.47 Å, 4 Re at 2.60–2.62 Å
Re ×1; neighbours 4 Cl at 2.31–2.50 Å, 1 Se at 2.47 Å, 4 Re at 2.59–2.62 Å
Re ×1; neighbours 3 Cl at 2.33–2.45 Å, 2 Se at 2.51 Å, 4 Re at 2.59 Å
Re ×1; neighbours 3 Cl at 2.34–2.50 Å, 2 Se at 2.48 Å, 4 Re at 2.60–2.62 Å
Re ×1; neighbours 3 Cl at 2.33–2.50 Å, 2 Se at 2.47 Å, 4 Re at 2.59–2.62 Å
Re ×1; neighbours 3 Cl at 2.36–2.43 Å, 2 Se at 2.52 Å, 4 Re at 2.60 Å
Re ×1; neighbours 2 Cl at 2.37–2.51 Å, 3 Se at 2.47–2.52 Å, 4 Re at 2.60–2.62 Å
Re ×1; neighbours 2 Cl at 2.35–2.50 Å, 3 Se at 2.47–2.51 Å, 4 Re at 2.60–2.62 Å
Re ×1; neighbours 2 Cl at 2.36–2.50 Å, 3 Se at 2.48–2.51 Å, 4 Re at 2.59–2.62 Å
Re ×1; neighbours 4 Cl at 2.31–2.49 Å, 1 Se at 2.48 Å, 4 Re at 2.60–2.61 Å
Re ×1; neighbours 3 Cl at 2.32–2.43 Å, 2 Se at 2.51 Å, 4 Re at 2.60 Å
Re ×1; neighbours 3 Cl at 2.33–2.44 Å, 2 Se at 2.51 Å, 4 Re at 2.60 Å
Se ×1; neighbours 3 Re at 2.47–2.51 Å
Se ×1; neighbours 3 Re at 2.47–2.51 Å
Se ×1; neighbours 3 Re at 2.48–2.52 Å
Se ×1; neighbours 3 Re at 2.47–2.52 Å
Se ×1; neighbours 3 Re at 2.47–2.52 Å
Se ×1; neighbours 3 Re at 2.48–2.51 Å
Se ×1; neighbours 3 Re at 2.48–2.52 Å
Se ×1; neighbours 3 Re at 2.47–2.51 Å
Cl ×1; neighbours 1 Re at 2.30 Å
Cl ×1; neighbours 3 Re at 2.42–2.44 Å
Cl ×1; neighbours 1 Re at 2.34 Å
Cl ×1; neighbours 3 Re at 2.42–2.50 Å
Cl ×1; neighbours 1 Re at 2.31 Å
Cl ×1; neighbours 3 Re at 2.49–2.51 Å
Cl ×1; neighbours 3 Re at 2.44 Å
Cl ×1; neighbours 1 Re at 2.33 Å
Cl ×1; neighbours 1 Re at 2.33 Å
Cl ×1; neighbours 1 Re at 2.36 Å
Cl ×1; neighbours 1 Re at 2.37 Å
Cl ×1; neighbours 1 Re at 2.31 Å
Cl ×1; neighbours 1 Re at 2.35 Å
Cl ×1; neighbours 3 Re at 2.43–2.50 Å
Cl ×1; neighbours 1 Re at 2.32 Å
Cl ×1; neighbours 3 Re at 2.42 Å
Cl ×1; neighbours 3 Re at 2.43 Å
Cl ×1; neighbours 1 Re at 2.36 Å
Cl ×1; neighbours 3 Re at 2.49–2.51 Å
Cl ×1; neighbours 1 Re at 2.33 Å
Volume 241.9 Å³ per formula unit, formation energy -151 kcal/mol